Crystal structures (computed, ±1.2 kcal/mol per atom)

K2AgYI6
Space group Fm-3m (No. 225), 40 atoms in the conventional cell
Cell: a = 11.857 Å
K ×8 at 0.2500 0.2500 0.2500; neighbours 12 I at 4.19 Å
Y ×4 at 0.5000 0.0000 0.5000; neighbours 6 I at 2.97 Å
Ag ×4 at 0.0000 0.5000 0.0000; neighbours 6 I at 2.96 Å
I ×24 at 0.2494 0.0000 0.5000; neighbours 1 Ag at 2.96 Å, 1 Y at 2.97 Å, 4 K at 4.19 Å
Volume 416.8 Å³ per formula unit, formation energy -303 kcal/mol
Same arrangement of atoms: K2NaTaBr6, Rb2HgBiCl6, K2NaSbF6, Rb2LiAuCl6

Na4EuGe2Se6
Space group C2 (No. 5), 26 atoms in the conventional cell
Cell: a = 7.090 Å, b = 12.248 Å, c = 7.956 Å, β = 107.25 °
Na ×2 at 0.0000 0.6727 0.0000; neighbours 6 Se at 2.97–3.07 Å
Na ×2 at 0.0000 0.3276 0.0000; neighbours 6 Se at 2.99–3.07 Å
Na ×2 at 0.0000 0.0000 0.0000; neighbours 6 Se at 2.98–3.11 Å
Na ×2 at 0.0000 0.8338 0.5000; neighbours 6 Se at 3.07 Å
Eu ×2 at 0.0000 0.1659 0.5000; neighbours 6 Se at 3.09 Å
Ge ×4 at 0.9484 0.5001 0.3416; neighbours 3 Se at 2.35 Å, 1 Ge at 2.41 Å
Se ×4 at 0.7600 0.6592 0.2491; neighbours 1 Ge at 2.35 Å, 4 Na at 2.97–3.07 Å, 1 Eu at 3.09 Å
Se ×4 at 0.7569 0.3419 0.2491; neighbours 1 Ge at 2.36 Å, 4 Na at 2.98–3.08 Å, 1 Eu at 3.09 Å
Se ×4 at 0.2329 0.4989 0.2480; neighbours 1 Ge at 2.35 Å, 4 Na at 3.01–3.11 Å, 1 Eu at 3.09 Å
Volume 329.9 Å³ per formula unit, formation energy -359 kcal/mol

TmNi2P2
Space group I4/mmm (No. 139), 10 atoms in the conventional cell
Cell: a = 3.830 Å, c = 9.268 Å
Tm ×2 at 0.0000 0.0000 0.0000; neighbours 10 P at 2.93–3.51 Å, 8 Ni at 3.01 Å, 4 Tm at 3.83 Å
Ni ×4 at 0.5000 0.0000 0.2500; neighbours 4 P at 2.26 Å, 4 Ni at 2.71 Å, 4 Tm at 3.01 Å
P ×4 at 0.0000 0.0000 0.3787; neighbours 1 P at 2.25 Å, 4 Ni at 2.26 Å, 5 Tm at 2.93–3.51 Å
Volume 68.0 Å³ per formula unit, formation energy -123 kcal/mol
Same arrangement of atoms: YRu2P2, HoOs2Si2, PrOs2Si2, HoCo2Ge2

LaUO4
Space group P4/mmm (No. 123), 6 atoms in the conventional cell
Cell: a = 3.820 Å, c = 5.595 Å
La ×1 at 0.0000 0.0000 0.5000; neighbours 8 O at 2.45 Å
U ×1 at 0.5000 0.5000 0.0000; neighbours 8 O at 2.29 Å
O ×4 at 0.5000 0.0000 0.2251; neighbours 2 U at 2.29 Å, 2 La at 2.45 Å
Volume 81.6 Å³ per formula unit, formation energy -517 kcal/mol
Same arrangement of atoms: TmPaO4, NbVH4, CaTiF4, DyPaO4